## Crystal structures (computed, ±0.05 eV/atom)

CePdSb2
Space group P2/m (No. 10), 8 atoms in the conventional cell
Cell: a = 4.460 Å, b = 4.084 Å, c = 11.513 Å, β = 100.53 °
Ce ×2 at 0.8323 0.0000 0.2684; neighbours 4 Pd at 3.09–3.45 Å, 7 Sb at 3.17–3.40 Å, 4 Ce at 4.08–4.46 Å
Sb ×2 at 0.7554 0.5000 0.8499; neighbours 1 Pd at 2.61 Å, 2 Sb at 3.03 Å, 4 Ce at 3.21–3.40 Å
Sb ×1 at 0.5000 0.0000 0.0000; neighbours 4 Sb at 3.03 Å, 2 Ce at 3.17 Å
Sb ×1 at 0.0000 0.5000 0.5000; neighbours 4 Pd at 2.62 Å, 4 Ce at 3.33 Å
Pd ×2 at 0.5568 0.5000 0.6219; neighbours 3 Sb at 2.61 Å, 1 Pd at 2.76 Å, 4 Ce at 3.09–3.45 Å
Volume 103.1 Å³ per formula unit, formation energy -0.767 eV/atom

Na7Mn5H6P3O15F13
Space group C2/c (No. 15), 392 atoms in the conventional cell
Cell: a = 18.234 Å, b = 10.447 Å, c = 22.902 Å, β = 91.27 °
Na ×4 at 0.0000 0.9975 0.2500; neighbours 8 F at 2.45–2.80 Å
Na ×4 at 0.0000 0.0000 0.0000; neighbours 8 F at 2.35–2.92 Å
Na ×8 at 0.3100 0.6854 0.2500; neighbours 4 F at 2.24–2.33 Å, 2 O at 2.43–2.46 Å
Na ×4 at 0.5000 0.1181 0.2500; neighbours 4 F at 2.29–2.34 Å, 2 O at 2.36 Å
Na ×8 at 0.1635 0.2004 0.0099; neighbours 4 F at 2.23–2.55 Å, 2 O at 2.35–2.46 Å
Na ×8 at 0.3178 0.6454 0.0050; neighbours 4 F at 2.23–2.47 Å, 2 O at 2.34 Å
Na ×8 at 0.0192 0.6510 0.0059; neighbours 4 F at 2.23–2.57 Å, 2 O at 2.33–2.46 Å
Na ×4 at 0.0000 0.3101 0.2500; neighbours 4 F at 2.24–2.33 Å, 2 O at 2.33 Å
Na ×8 at 0.3461 0.3373 0.2469; neighbours 4 F at 2.20–2.39 Å, 2 O at 2.34 Å
Mn ×8 at 0.0572 0.1845 0.1263; neighbours 3 F at 1.85–2.20 Å, 3 O at 1.90–2.15 Å
Mn ×8 at 0.3777 0.4960 0.1239; neighbours 3 F at 1.86–2.21 Å, 3 O at 1.89–2.16 Å
Mn ×8 at 0.0623 0.8204 0.1253; neighbours 3 F at 1.86–2.21 Å, 3 O at 1.89–2.17 Å
Mn ×8 at 0.3317 0.9952 0.2200; neighbours 3 F at 1.89–2.07 Å, 3 O at 1.91–2.12 Å
Mn ×8 at 0.3338 0.0018 0.0318; neighbours 3 F at 1.89–2.07 Å, 3 O at 1.90–2.11 Å
P ×8 at 0.3943 0.7967 0.1256; neighbours 4 O at 1.53 Å
P ×8 at 0.4070 0.1958 0.1242; neighbours 4 O at 1.51–1.54 Å
P ×8 at 0.1974 0.0047 0.1271; neighbours 4 O at 1.51–1.54 Å
H ×8 at 0.0951 0.4195 0.0880; neighbours 1 O at 0.98 Å
H ×8 at 0.2382 0.4377 0.0909; neighbours 1 O at 0.97 Å
H ×8 at 0.1598 0.6384 0.0891; neighbours 1 O at 0.97 Å
H ×8 at 0.1009 0.4205 0.1567; neighbours 1 O at 0.97 Å
H ×8 at 0.2429 0.4356 0.1593; neighbours 1 O at 0.98 Å
H ×8 at 0.1601 0.6370 0.1572; neighbours 1 O at 0.97 Å
O ×8 at 0.3646 0.6703 0.1000; neighbours 1 P at 1.54 Å, 1 Mn at 1.91 Å, 1 Na at 2.34 Å
O ×8 at 0.4825 0.2200 0.0973; neighbours 1 P at 1.54 Å, 1 Mn at 1.89 Å, 1 Na at 2.33 Å
O ×8 at 0.1493 0.1162 0.1042; neighbours 1 P at 1.54 Å, 1 Mn at 1.90 Å, 1 Na at 2.35 Å
O ×8 at 0.4711 0.7720 0.1518; neighbours 1 P at 1.53 Å, 1 Mn at 1.92 Å, 1 Na at 2.33 Å
O ×8 at 0.3792 0.3237 0.1489; neighbours 1 P at 1.54 Å, 1 Mn at 1.89 Å, 1 Na at 2.34 Å
O ×8 at 0.1466 0.9058 0.1554; neighbours 1 P at 1.54 Å, 1 Mn at 1.89 Å, 1 Na at 2.35 Å
O ×8 at 0.3448 0.8412 0.1748; neighbours 1 P at 1.53 Å, 1 Mn at 1.93 Å, 1 Na at 2.46 Å
O ×8 at 0.4113 0.1005 0.1736; neighbours 1 P at 1.51 Å, 1 Mn at 2.12 Å, 1 Na at 2.36 Å
O ×8 at 0.2482 0.0552 0.1765; neighbours 1 P at 1.54 Å, 1 Mn at 1.91 Å, 1 Na at 2.43 Å
O ×8 at 0.3993 0.8941 0.0760; neighbours 1 P at 1.53 Å, 1 Mn at 1.91 Å, 1 Na at 2.46 Å
O ×8 at 0.3550 0.1545 0.0738; neighbours 1 P at 1.54 Å, 1 Mn at 1.90 Å, 1 Na at 2.46 Å
O ×8 at 0.2388 0.9490 0.0769; neighbours 1 P at 1.51 Å, 1 Mn at 2.11 Å, 1 Na at 2.34 Å
O ×8 at 0.1094 0.3685 0.1225; neighbours 2 H at 0.97 Å, 1 Mn at 2.15 Å
O ×8 at 0.2593 0.4818 0.1246; neighbours 2 H at 0.97 Å, 1 Mn at 2.16 Å
O ×8 at 0.1287 0.6485 0.1227; neighbours 2 H at 0.97 Å, 1 Mn at 2.17 Å
F ×8 at 0.4988 0.5008 0.1276; neighbours 3 Mn at 2.20–2.21 Å, 2 Na at 2.80–2.92 Å
F ×8 at 0.0768 0.1627 0.2054; neighbours 1 Mn at 1.85 Å, 3 Na at 2.29–2.46 Å
F ×8 at 0.3802 0.5351 0.2030; neighbours 1 Mn at 1.86 Å, 3 Na at 2.31–2.45 Å
F ×8 at 0.0405 0.7980 0.2036; neighbours 1 Mn at 1.86 Å, 3 Na at 2.29–2.46 Å
F ×8 at 0.0330 0.1919 0.0471; neighbours 1 Mn at 1.86 Å, 3 Na at 2.24–2.55 Å
F ×8 at 0.3839 0.4576 0.0448; neighbours 1 Mn at 1.86 Å, 3 Na at 2.23–2.47 Å
F ×8 at 0.0803 0.8542 0.0471; neighbours 1 Mn at 1.86 Å, 3 Na at 2.23–2.57 Å
F ×8 at 0.2697 0.8805 0.2739; neighbours 1 Mn at 2.07 Å, 2 Na at 2.20–2.24 Å
F ×8 at 0.4142 0.9575 0.2680; neighbours 1 Mn at 1.89 Å, 2 Na at 2.24–2.34 Å
F ×8 at 0.3124 0.1357 0.2694; neighbours 1 Mn at 1.89 Å, 2 Na at 2.26–2.33 Å
F ×8 at 0.3075 0.8612 0.9835; neighbours 1 Mn at 1.89 Å, 2 Na at 2.31 Å
F ×8 at 0.4220 0.0331 0.9780; neighbours 1 Mn at 2.07 Å, 2 Na at 2.23 Å
F ×8 at 0.2753 0.1093 0.9828; neighbours 1 Mn at 1.90 Å, 2 Na at 2.28–2.35 Å
Volume 545.2 Å³ per formula unit, formation energy -2.421 eV/atom

Hf10In3Sb3
Space group P-62m (No. 189), 16 atoms in the conventional cell
Cell: a = 8.342 Å, c = 5.673 Å
Hf ×4 at 0.6667 0.3333 0.7487; neighbours 8 Hf at 2.82–3.54 Å, 3 Sb at 2.93 Å, 3 In at 2.93 Å
Hf ×3 at 0.7541 0.7541 0.5000; neighbours 3 In at 2.86–3.02 Å, 2 Sb at 3.10 Å, 10 Hf at 3.49–3.55 Å
Hf ×3 at 0.2398 0.2398 0.0000; neighbours 3 Sb at 2.87–3.05 Å, 2 In at 3.11 Å, 10 Hf at 3.46–3.54 Å
In ×3 at 0.3916 0.3916 0.5000; neighbours 9 Hf at 2.86–3.11 Å, 2 Sb at 3.35 Å
Sb ×3 at 0.6051 0.6051 0.0000; neighbours 9 Hf at 2.87–3.10 Å, 2 In at 3.35 Å
Volume 341.9 Å³ per formula unit, formation energy -0.487 eV/atom

ZnY2S4
Space group Fd-3m (No. 227), 56 atoms in the conventional cell, origin choice 2
Cell: a = 10.927 Å
Y ×16 at 0.5000 0.7500 0.2500; neighbours 6 S at 2.71 Å
Zn ×8 at 0.6250 0.1250 0.1250; neighbours 4 S at 2.40 Å
S ×32 at 0.7516 0.9984 0.9984; neighbours 1 Zn at 2.40 Å, 3 Y at 2.71 Å
Volume 163.1 Å³ per formula unit, formation energy -1.982 eV/atom